Crystal structures of AgMgCoO2 (computed, machine-learned potential, ±3 kJ/mol)

a) R3m, 70.1 Å³ per formula unit, energy above the lowest 0.0 kJ/mol; a = 3.178 Å, c = 24.033 Å
   Mg (0.333, 0.667, 0.653): 3 O at 1.92 Å
   Co (0.667, 0.333, 0.545): 4 O at 1.92–2.01 Å
   Ag (0.333, 0.667, 0.426): 1 O at 2.29 Å
   O (0.667, 0.333, 0.628): 3 Mg at 1.92 Å, 1 Co at 2.01 Å
   O (0.333, 0.667, 0.521): 3 Co at 1.92 Å, 1 Ag at 2.29 Å

b) P1, 70.0 Å³ per formula unit, energy above the lowest 8.6 kJ/mol; a = 3.160 Å, b = 3.161 Å, c = 8.270 Å, α = 79.8 °, β = 79.4 °, γ = 60.0 °
   Mg (0.399, 0.467, 0.750): 3 O at 1.93 Å
   Co (0.174, 0.231, 0.423): 4 O at 1.92–2.02 Å
   Ag (0.961, 0.987, 0.066): 1 O at 2.28 Å
   O (0.865, 0.919, 0.348): 3 Co at 1.92 Å, 1 Ag at 2.28 Å
   O (0.091, 0.156, 0.673): 3 Mg at 1.93 Å, 1 Co at 2.02 Å